Relaxed crystal structure (calculated, ±0.03 eV per atom)

KHgBr3O
Space group P1 (No. 1), 12 atoms in the conventional cell
Cell: a = 4.111 Å, b = 8.345 Å, c = 10.736 Å, α = 78.85 °, β = 89.80 °, γ = 78.34 °
K ×1 at 0.7408 0.5259 0.9186; neighbours 2 O at 2.58 Å, 5 Br at 3.34–3.63 Å
K ×1 at 0.2984 0.4963 0.2947; neighbours 3 O at 2.55–2.71 Å, 3 Br at 3.33–3.55 Å
Hg ×1 at 0.8117 0.0055 0.7746; neighbours 3 Br at 2.45–3.26 Å
Hg ×1 at 0.1589 0.0045 0.2960; neighbours 4 Br at 2.46–3.30 Å
Br ×1 at 0.0119 0.1740 0.5013; neighbours 1 O at 1.77 Å
Br ×1 at 0.0178 0.8194 0.0471; neighbours 1 O at 1.80 Å
Br ×1 at 0.1952 0.7816 0.7000; neighbours 1 Hg at 2.45 Å, 2 K at 3.36–3.63 Å
Br ×1 at 0.7229 0.1946 0.1476; neighbours 2 Hg at 2.48–3.30 Å, 2 K at 3.34–3.41 Å
Br ×1 at 0.6349 0.7848 0.3911; neighbours 2 Hg at 2.46–3.15 Å, 2 K at 3.33–3.55 Å
Br ×1 at 0.3582 0.2241 0.8190; neighbours 2 Hg at 2.45–3.26 Å, 2 K at 3.52–3.55 Å
O ×1 at 0.8409 0.3823 0.4257; neighbours 1 Br at 1.77 Å, 2 K at 2.55–2.57 Å
O ×1 at 0.2083 0.6071 0.0402; neighbours 1 Br at 1.80 Å, 3 K at 2.58–2.71 Å
Volume 176.8 Å³ per formula unit, formation energy -4.54 eV per formula unit